Crystal structures (computed, ±0.05 eV/atom)

VRuB2
Space group Pmc2_1 (No. 26), 8 atoms in the conventional cell
Cell: a = 2.916 Å, b = 4.317 Å, c = 5.932 Å
V ×2 at 0.0000 0.3674 0.3186; neighbours 7 B at 2.24–2.39 Å, 6 Ru at 2.70–2.77 Å, 4 V at 2.92–3.18 Å
B ×2 at 0.5000 0.6438 0.5325; neighbours 2 B at 1.76 Å, 4 V at 2.24–2.27 Å, 3 Ru at 2.29–2.33 Å
B ×2 at 0.0000 0.8552 0.4704; neighbours 2 B at 1.76 Å, 4 Ru at 2.26 Å, 3 V at 2.28–2.39 Å
Ru ×2 at 0.5000 0.1424 0.6784; neighbours 7 B at 2.26–2.33 Å, 6 V at 2.70–2.77 Å, 4 Ru at 2.92–3.21 Å
Volume 37.3 Å³ per formula unit, formation energy -0.483 eV/atom

---

NiH9C4NO6
Space group Pnma (No. 62), 84 atoms in the conventional cell
Cell: a = 8.097 Å, b = 11.478 Å, c = 8.100 Å
Ni ×4 at 0.5000 0.0000 0.5000; neighbours 6 O at 2.05 Å
H ×4 at 0.5181 0.7500 0.5771; neighbours 1 C at 1.09 Å
H ×8 at 0.8470 0.3275 0.5210; neighbours 1 C at 1.09 Å
H ×8 at 0.1438 0.3230 0.4855; neighbours 1 N at 1.04 Å
H ×4 at 0.9042 0.2500 0.3398; neighbours 1 C at 1.08 Å
H ×8 at 0.7925 0.9638 0.2903; neighbours 1 C at 1.09 Å
H ×4 at 0.0848 0.2500 0.6546; neighbours 1 N at 1.03 Å
C ×4 at 0.4922 0.7500 0.4445; neighbours 1 H at 1.09 Å, 2 O at 1.26 Å
C ×8 at 0.7214 0.0293 0.2230; neighbours 1 H at 1.09 Å, 2 O at 1.25 Å
C ×4 at 0.9074 0.2500 0.4735; neighbours 3 H at 1.08 Å, 1 N at 1.48 Å
N ×4 at 0.0817 0.2500 0.5281; neighbours 3 H at 1.03 Å, 1 C at 1.48 Å
O ×8 at 0.5959 0.0724 0.2891; neighbours 1 C at 1.25 Å, 1 Ni at 2.05 Å
O ×8 at 0.2721 0.0575 0.4192; neighbours 1 C at 1.27 Å, 1 Ni at 2.07 Å
O ×8 at 0.4773 0.8462 0.3718; neighbours 1 C at 1.26 Å, 1 Ni at 2.06 Å
Volume 188.2 Å³ per formula unit, formation energy -0.802 eV/atom

---

N2
Space group I2_13 (No. 199), 8 atoms in the conventional cell
Cell: a = 3.758 Å
N ×8 at 0.8320 0.6680 0.3320; neighbours 3 N at 1.41 Å
Volume 13.3 Å³ per formula unit, formation energy 1.702 eV/atom

---

DyNiGe2
Space group Immm (No. 71), 32 atoms in the conventional cell
Cell: a = 4.144 Å, b = 8.441 Å, c = 15.772 Å
Dy ×4 at 0.0000 0.0000 0.2954; neighbours 9 Ge at 2.89–3.40 Å, 6 Ni at 3.09–3.14 Å, 4 Dy at 3.82–4.14 Å
Dy ×4 at 0.0000 0.2422 0.5000; neighbours 4 Ni at 3.13 Å, 10 Ge at 3.15–3.26 Å, 6 Dy at 3.82–4.35 Å
Ni ×8 at 0.5000 0.2500 0.3517; neighbours 5 Ge at 2.34–2.58 Å, 5 Dy at 3.09–3.14 Å
Ge ×8 at 0.0000 0.6573 0.3041; neighbours 3 Ni at 2.34–2.58 Å, 1 Ge at 2.66 Å, 4 Dy at 2.90–3.20 Å
Ge ×4 at 0.5000 0.5000 0.4203; neighbours 2 Ni at 2.37 Å, 1 Ge at 2.51 Å, 5 Dy at 3.26–3.40 Å
Ge ×4 at 0.0000 0.5000 0.0770; neighbours 2 Ni at 2.39 Å, 1 Ge at 2.43 Å, 6 Dy at 2.89–3.15 Å
Volume 69.0 Å³ per formula unit, formation energy -0.779 eV/atom